Relaxed crystal structures (calculated, ±0.03 eV per atom)

### Li4Cr2Si4O13
Space group Pna2_1 (No. 33), 92 atoms in the conventional cell
Cell: a = 13.427 Å, b = 4.905 Å, c = 13.834 Å
Li ×4 at 0.0407 0.6699 0.7769; neighbours 3 O at 1.92–2.01 Å
Li ×4 at 0.1078 0.1630 0.0722; neighbours 4 O at 2.00–2.33 Å
Li ×4 at 0.1371 0.1443 0.8866; neighbours 5 O at 1.97–2.32 Å
Li ×4 at 0.2087 0.7618 0.1622; neighbours 5 O at 1.88–2.43 Å
Cr ×4 at 0.0798 0.8560 0.3756; neighbours 6 O at 1.93–2.07 Å
Cr ×4 at 0.1715 0.6751 0.5780; neighbours 6 O at 1.91–2.04 Å
Si ×4 at 0.0203 0.6551 0.0001; neighbours 4 O at 1.59–1.66 Å
Si ×4 at 0.0598 0.1826 0.6837; neighbours 4 O at 1.60–1.66 Å
Si ×4 at 0.1899 0.3498 0.2707; neighbours 4 O at 1.60–1.67 Å
Si ×4 at 0.2261 0.6693 0.9539; neighbours 4 O at 1.60–1.66 Å
O ×4 at 0.0252 0.9418 0.9461; neighbours 1 Si at 1.59 Å, 2 Li at 1.98–2.33 Å, 1 Cr at 1.98 Å
O ×4 at 0.0336 0.2634 0.7946; neighbours 1 Si at 1.62 Å, 2 Li at 1.97–2.01 Å, 1 Cr at 1.98 Å
O ×4 at 0.0350 0.7115 0.1160; neighbours 2 Si at 1.64–1.66 Å, 1 Li at 2.43 Å
O ×4 at 0.0700 0.5509 0.4785; neighbours 1 Si at 1.61 Å, 2 Cr at 2.03–2.07 Å
O ×4 at 0.0726 0.8628 0.6603; neighbours 1 Si at 1.61 Å, 1 Li at 1.92 Å, 1 Cr at 1.98 Å
O ×4 at 0.0921 0.1776 0.2967; neighbours 1 Si at 1.60 Å, 1 Cr at 1.93 Å, 1 Li at 1.95 Å
O ×4 at 0.1239 0.4854 0.9734; neighbours 2 Si at 1.66 Å, 2 Li at 2.07–2.10 Å
O ×4 at 0.1562 0.3577 0.6562; neighbours 1 Si at 1.60 Å, 1 Li at 1.88 Å, 1 Cr at 1.91 Å
O ×4 at 0.1781 0.6698 0.2948; neighbours 1 Si at 1.61 Å, 1 Li at 1.93 Å, 1 Cr at 1.96 Å
O ×4 at 0.1821 0.9692 0.4746; neighbours 1 Si at 1.60 Å, 2 Cr at 2.02–2.04 Å
O ×4 at 0.2152 0.7471 0.8392; neighbours 2 Si at 1.64–1.67 Å, 1 Li at 2.31 Å
O ×4 at 0.2166 0.3174 0.1568; neighbours 1 Si at 1.62 Å, 1 Cr at 1.98 Å, 2 Li at 2.02–2.18 Å
O ×4 at 0.2192 0.9450 0.0162; neighbours 1 Si at 1.61 Å, 3 Li at 2.00–2.32 Å, 1 Cr at 2.04 Å
Volume 227.8 Å³ per formula unit, formation energy −64.41 eV per formula unit

### Li3CrSi2O7
Space group Pnma (No. 62), 52 atoms in the conventional cell
Cell: a = 8.789 Å, b = 12.141 Å, c = 4.920 Å
Li ×8 at 0.3324 0.0937 0.0327; neighbours 3 O at 1.92–2.04 Å
Li ×4 at 0.0157 0.2500 0.0234; neighbours 5 O at 2.02–2.19 Å
Cr ×4 at 0.0000 0.0000 0.0000; neighbours 6 O at 1.92–2.06 Å
Si ×8 at 0.3185 0.6295 0.0084; neighbours 4 O at 1.60–1.66 Å
O ×8 at 0.8616 0.1281 0.0653; neighbours 1 Si at 1.62 Å, 1 Cr at 2.00 Å, 2 Li at 2.02–2.04 Å
O ×4 at 0.6132 0.2500 0.0947; neighbours 2 Si at 1.66 Å, 1 Li at 2.07 Å
O ×8 at 0.6046 0.0339 0.1671; neighbours 1 Si at 1.60 Å, 1 Li at 1.92 Å, 1 Cr at 1.92 Å
O ×8 at 0.8584 0.8844 0.1720; neighbours 1 Si at 1.62 Å, 2 Li at 1.97–2.19 Å, 1 Cr at 2.06 Å
Volume 131.3 Å³ per formula unit, formation energy −35.57 eV per formula unit

### LiCrSi2O6
Space group C2/c (No. 15), 40 atoms in the conventional cell
Cell: a = 9.531 Å, b = 8.557 Å, c = 5.261 Å, β = 110.27 °
Li ×4 at 0.5000 0.7602 0.2500; neighbours 4 O at 2.04–2.14 Å
Cr ×4 at 0.5000 0.4088 0.2500; neighbours 6 O at 1.92–2.05 Å
Si ×8 at 0.7011 0.0917 0.2363; neighbours 4 O at 1.59–1.64 Å
O ×8 at 0.3580 0.0013 0.0500; neighbours 2 Si at 1.62 Å
O ×8 at 0.8846 0.9147 0.8526; neighbours 1 Si at 1.64 Å, 2 Cr at 2.00–2.05 Å, 1 Li at 2.04 Å
O ×8 at 0.3685 0.7378 0.8291; neighbours 1 Si at 1.59 Å, 1 Cr at 1.92 Å, 1 Li at 2.14 Å
Volume 100.6 Å³ per formula unit, formation energy −28.91 eV per formula unit

### LiCrSi4O10
Space group P1 (No. 1), 32 atoms in the conventional cell
Cell: a = 7.027 Å, b = 7.257 Å, c = 9.445 Å, α = 98.29 °, β = 103.24 °, γ = 117.34 °
Li ×1 at 0.8786 0.3578 0.4429; neighbours 3 O at 1.94 Å
Li ×1 at 0.5893 0.7369 0.9739; neighbours 4 O at 2.04–2.23 Å
Cr ×1 at 0.2619 0.3175 0.4309; neighbours 5 O at 1.88–2.04 Å
Cr ×1 at 0.7366 0.6801 0.5680; neighbours 5 O at 1.87–2.05 Å
Si ×1 at 0.9104 0.2716 0.1359; neighbours 4 O at 1.60–1.64 Å
Si ×1 at 0.2464 0.9535 0.1904; neighbours 4 O at 1.58–1.64 Å
Si ×1 at 0.7956 0.5976 0.2335; neighbours 4 O at 1.59–1.64 Å
Si ×1 at 0.3956 0.6359 0.2381; neighbours 4 O at 1.61–1.63 Å
Si ×1 at 0.6021 0.3633 0.7604; neighbours 4 O at 1.61–1.64 Å
Si ×1 at 0.1935 0.3933 0.7613; neighbours 4 O at 1.59–1.64 Å
Si ×1 at 0.7470 0.0443 0.8078; neighbours 4 O at 1.58–1.66 Å
Si ×1 at 0.0890 0.7342 0.8573; neighbours 4 O at 1.58–1.65 Å
O ×1 at 0.2085 0.9301 0.0110; neighbours 2 Si at 1.61–1.62 Å
O ×1 at 0.0069 0.7943 0.2103; neighbours 2 Si at 1.61 Å
O ×1 at 0.7452 0.3712 0.1295; neighbours 2 Si at 1.62 Å
O ×1 at 0.5840 0.6356 0.1646; neighbours 2 Si at 1.63 Å, 1 Li at 2.04 Å
O ×1 at 0.1474 0.4511 0.1225; neighbours 2 Si at 1.61 Å
O ×1 at 0.4225 0.8708 0.2507; neighbours 2 Si at 1.61–1.64 Å
O ×1 at 0.9647 0.2237 0.2954; neighbours 1 Si at 1.60 Å, 1 Cr at 1.92 Å, 1 Li at 1.95 Å
O ×1 at 0.3453 0.1946 0.2846; neighbours 1 Si at 1.58 Å, 1 Cr at 1.88 Å
O ×1 at 0.8346 0.5956 0.4060; neighbours 1 Si at 1.59 Å, 1 Cr at 1.95 Å, 1 Li at 1.95 Å
O ×1 at 0.4403 0.5990 0.4056; neighbours 1 Si at 1.63 Å, 2 Cr at 1.93–2.05 Å
O ×1 at 0.5584 0.3948 0.5899; neighbours 1 Si at 1.64 Å, 2 Cr at 1.94–2.04 Å
O ×1 at 0.1269 0.3549 0.5823; neighbours 1 Si at 1.59 Å, 1 Li at 1.94 Å, 1 Cr at 1.94 Å
O ×1 at 0.6516 0.8012 0.7201; neighbours 1 Si at 1.58 Å, 1 Cr at 1.93 Å
O ×1 at 0.0287 0.7901 0.7031; neighbours 1 Si at 1.58 Å, 1 Cr at 1.87 Å
O ×1 at 0.5723 0.1284 0.7518; neighbours 2 Si at 1.61–1.63 Å
O ×1 at 0.8547 0.5454 0.8701; neighbours 2 Si at 1.61–1.63 Å
O ×1 at 0.4287 0.3963 0.8333; neighbours 2 Si at 1.62 Å, 1 Li at 2.23 Å
O ×1 at 0.2565 0.6325 0.8581; neighbours 2 Si at 1.64 Å, 1 Li at 2.05 Å
O ×1 at 0.9889 0.2094 0.7970; neighbours 2 Si at 1.60 Å
O ×1 at 0.7824 0.0564 0.9895; neighbours 2 Si at 1.64–1.66 Å, 1 Li at 2.04 Å
Volume 199.4 Å³ per formula unit, formation energy −46.27 eV per formula unit

### Li2CrSiO5
Space group P2_1/c (No. 14), 72 atoms in the conventional cell
Cell: a = 12.801 Å, b = 4.934 Å, c = 12.230 Å, β = 118.32 °
Li ×4 at 0.3269 0.7964 0.1456; neighbours 5 O at 2.00–2.35 Å
Li ×4 at 0.0954 0.7782 0.6608; neighbours 4 O at 1.89–2.11 Å
Li ×4 at 0.1814 0.2183 0.8252; neighbours 5 O at 2.01–2.42 Å
Li ×4 at 0.5959 0.7322 0.4406; neighbours 4 O at 1.94–2.03 Å
Cr ×4 at 0.0592 0.7356 0.8691; neighbours 6 O at 1.75–1.98 Å
Cr ×4 at 0.4350 0.2631 0.3041; neighbours 6 O at 1.76–2.01 Å
Si ×4 at 0.1582 0.2124 0.0638; neighbours 4 O at 1.61–1.64 Å
Si ×4 at 0.6628 0.2315 0.5968; neighbours 4 O at 1.62–1.65 Å
O ×4 at 0.9917 0.0290 0.7851; neighbours 2 Cr at 1.75–1.96 Å, 2 Li at 1.97–2.42 Å
O ×4 at 0.1228 0.8909 0.0328; neighbours 1 Si at 1.64 Å, 1 Cr at 1.93 Å, 2 Li at 1.95–2.35 Å
O ×4 at 0.1259 0.3872 0.9405; neighbours 1 Si at 1.61 Å, 1 Cr at 1.93 Å, 1 Li at 2.03 Å
O ×4 at 0.3708 0.6096 0.3082; neighbours 1 Si at 1.62 Å, 1 Cr at 1.91 Å, 1 Li at 2.02 Å
O ×4 at 0.3019 0.1970 0.1442; neighbours 1 Si at 1.62 Å, 1 Cr at 1.92 Å, 2 Li at 2.00–2.03 Å
O ×4 at 0.0972 0.1569 0.6410; neighbours 1 Si at 1.62 Å, 2 Li at 1.89–2.01 Å, 1 Cr at 1.98 Å
O ×4 at 0.1998 0.8153 0.8547; neighbours 1 Si at 1.62 Å, 1 Cr at 1.93 Å, 2 Li at 2.01–2.11 Å
O ×4 at 0.6460 0.9031 0.6063; neighbours 1 Si at 1.65 Å, 2 Li at 2.00–2.16 Å, 1 Cr at 2.01 Å
O ×4 at 0.5041 0.9638 0.2928; neighbours 2 Cr at 1.76–1.97 Å, 2 Li at 1.98–2.28 Å
O ×4 at 0.5852 0.3424 0.4559; neighbours 1 Si at 1.62 Å, 2 Li at 1.94–2.04 Å, 1 Cr at 1.98 Å
Volume 85.0 Å³ per formula unit, formation energy −22.55 eV per formula unit

### Li2CrSi4O11
Space group C2/c (No. 15), 72 atoms in the conventional cell
Cell: a = 10.470 Å, b = 9.469 Å, c = 7.995 Å, β = 100.92 °
Li ×4 at 0.5000 0.4296 0.7500; neighbours 3 O at 1.94 Å
Li ×4 at 0.5000 0.1559 0.7500; neighbours 4 O at 2.02–2.10 Å
Cr ×4 at 0.2500 0.7500 0.0000; neighbours 6 O at 1.81–1.98 Å
Si ×8 at 0.7094 0.9374 0.8451; neighbours 4 O at 1.60–1.64 Å
Si ×8 at 0.5426 0.7038 0.9409; neighbours 4 O at 1.60–1.64 Å
O ×8 at 0.8463 0.9030 0.9684; neighbours 2 Si at 1.61 Å
O ×8 at 0.7091 0.8648 0.6632; neighbours 1 Si at 1.61 Å, 1 Cr at 1.81 Å
O ×8 at 0.6886 0.1046 0.8298; neighbours 1 Si at 1.60 Å, 1 Cr at 1.96 Å, 1 Li at 2.02 Å
O ×8 at 0.5938 0.8629 0.9259; neighbours 2 Si at 1.61–1.64 Å
O ×8 at 0.5650 0.3060 0.9410; neighbours 1 Si at 1.60 Å, 2 Li at 1.94–2.10 Å, 1 Cr at 1.98 Å
O ×4 at 0.5000 0.6359 0.7500; neighbours 2 Si at 1.64 Å, 1 Li at 1.95 Å
Volume 194.6 Å³ per formula unit, formation energy −50.44 eV per formula unit

* * *

Li4Cr2Si3O10
Space group C2/c (No. 15), 76 atoms in the conventional cell
Cell: a = 9.115 Å, b = 5.510 Å, c = 16.463 Å, β = 98.85 °
Li ×8 at 0.2470 0.0813 0.4477
Li ×8 at 0.3031 0.8756 0.2737
Cr ×8 at 0.4119 0.6089 0.4180
Si ×8 at 0.4380 0.0936 0.0989
Si ×4 at 0.5000 0.3871 0.2500
O ×8 at 0.1155 0.0399 0.2065
O ×8 at 0.3073 0.9103 0.0653
O ×8 at 0.3978 0.9711 0.3849
O ×8 at 0.3977 0.2015 0.1873
O ×8 at 0.5644 0.3363 0.4579
Volume 204.3 Å³ per formula unit, formation energy -50.76 eV per formula unit

Li15Cr15SiO32
Space group Pm (No. 6), 63 atoms in the conventional cell
Cell: a = 7.909 Å, b = 7.911 Å, c = 8.532 Å, β = 90.10 °
Li ×1 at 0.1250 0.0000 0.2404
Li ×1 at 0.3790 0.0000 0.4848
Li ×1 at 0.8711 0.0000 0.4874
Li ×2 at 0.3765 0.2495 0.7479
Li ×2 at 0.8744 0.2505 0.7550
Li ×2 at 0.6245 0.2477 0.0142
Li ×2 at 0.1261 0.2495 0.0038
Li ×1 at 0.8744 0.5000 0.4971
Li ×1 at 0.3757 0.5000 0.4958
Li ×1 at 0.1256 0.5000 0.2518
Li ×1 at 0.6242 0.5000 0.2542
Cr ×1 at 0.1264 0.0000 0.7528
Cr ×1 at 0.3792 0.0000 0.0053
Cr ×1 at 0.6248 0.0000 0.7521
Cr ×2 at 0.3780 0.2473 0.2506
Cr ×2 at 0.1248 0.2491 0.4988
Cr ×2 at 0.8716 0.2478 0.2473
Cr ×2 at 0.6253 0.2479 0.4974
Cr ×1 at 0.3759 0.5000 0.0011
Cr ×1 at 0.1258 0.5000 0.7492
Cr ×1 at 0.8748 0.5000 0.9988
Cr ×1 at 0.6248 0.5000 0.7492
Si ×1 at 0.8709 0.0000 0.0015
O ×1 at 0.6278 0.0000 0.5244
O ×1 at 0.8808 0.0000 0.2051
O ×1 at 0.8761 0.0000 0.7946
O ×1 at 0.6416 0.0000 0.9826
O ×1 at 0.1120 0.0000 0.9849
O ×1 at 0.3756 0.0000 0.7737
O ×1 at 0.3669 0.0000 0.2331
O ×1 at 0.1218 0.0000 0.5205
O ×2 at 0.6267 0.2497 0.7310
O ×2 at 0.8746 0.2357 0.0139
O ×2 at 0.8751 0.2468 0.4785
O ×2 at 0.6254 0.2579 0.2665
O ×2 at 0.1239 0.2493 0.2664
O ×2 at 0.3749 0.2489 0.4827
O ×2 at 0.3760 0.2487 0.0180
O ×2 at 0.1241 0.2495 0.7322
O ×1 at 0.8762 0.5000 0.2288
O ×1 at 0.6258 0.5000 0.5176
O ×1 at 0.6268 0.5000 0.9825
O ×1 at 0.8754 0.5000 0.7682
O ×1 at 0.3751 0.5000 0.7685
O ×1 at 0.1239 0.5000 0.9821
O ×1 at 0.1243 0.5000 0.5169
O ×1 at 0.3737 0.5000 0.2325
Volume 533.8 Å³ per formula unit, formation energy -150.53 eV per formula unit

Li2CrSi4O11
Space group I4 (No. 79), 72 atoms in the conventional cell
Cell: a = 10.321 Å, c = 7.643 Å
Li ×8 at 0.6242 0.6732 0.9997
Cr ×2 at 0.5000 0.5000 0.7534
Cr ×2 at 0.5000 0.5000 0.2376
Si ×8 at 0.4733 0.8018 0.6950
Si ×8 at 0.4731 0.8016 0.3030
O ×2 at 0.5000 0.5000 0.5380
O ×2 at 0.5000 0.5000 0.9914
O ×8 at 0.4204 0.6708 0.7798
O ×8 at 0.4199 0.6712 0.2194
O ×8 at 0.5284 0.7833 0.4992
O ×8 at 0.5905 0.8581 0.8147
O ×8 at 0.5913 0.8576 0.1841
Volume 203.5 Å³ per formula unit, formation energy -51.01 eV per formula unit

Li2CrSiO4
Space group Pmn2_1 (No. 31), 16 atoms in the conventional cell
Cell: a = 6.498 Å, b = 5.158 Å, c = 4.833 Å
Li ×4 at 0.7476 0.3258 0.9936
Cr ×2 at 0.0000 0.2085 0.5059
Si ×2 at 0.5000 0.1669 0.4797
O ×2 at 0.5000 0.8594 0.5709
O ×2 at 0.5000 0.1855 0.1442
O ×4 at 0.7084 0.3086 0.5920
Volume 81.0 Å³ per formula unit, formation energy -20.30 eV per formula unit